## Relaxed crystal structures (calculated, ±3 kJ/mol per atom)

### Na4LaTa3Si5SO24
Space group P1 (No. 1), 114 atoms in the conventional cell
Cell: a = 8.932 Å, b = 8.978 Å, c = 22.326 Å, α = 90.33 °, β = 90.44 °, γ = 119.59 °
Na: neighbours 5 to 8 O at 2.19–3.03 Å
La: neighbours 6 to 7 O at 2.24–3.18 Å
Ta: neighbours 6 O at 1.86–2.39 Å
Si: neighbours 4 O at 1.57–1.71 Å
S: neighbours 4 O at 1.44–1.50 Å
O: neighbours 0 to 1 S at 1.44–1.50 Å, 0 to 1 La at 2.24–3.18 Å, 0 to 1 Si at 1.57–1.71 Å, 0 to 3 Na at 2.19–3.03 Å, 0 to 1 Ta at 1.86–2.39 Å
Volume 518.9 Å³ per formula unit, formation energy -10483 kJ/mol

### Na6La2Ta6Si9S3O48
Space group P1 (No. 1), 222 atoms in the conventional cell
Cell: a = 8.947 Å, b = 15.415 Å, c = 22.372 Å, α = 89.69 °, β = 89.82 °, γ = 89.96 °
Na: neighbours 5 to 8 O at 2.25–3.03 Å
La: neighbours 6 O at 2.23–2.71 Å
Ta: neighbours 6 O at 1.83–2.41 Å
Si: neighbours 4 O at 1.57–1.71 Å
S: neighbours 4 O at 1.44–1.52 Å
O: neighbours 0 to 1 Si at 1.57–1.71 Å, 0 to 1 Ta at 1.83–2.41 Å, 0 to 1 S at 1.44–1.52 Å, 0 to 3 Na at 2.25–3.03 Å, 0 to 1 La at 2.23–2.71 Å
Volume 1028.4 Å³ per formula unit, formation energy -19921 kJ/mol

### Na2La2Ta2Si3S3O24
Space group P1 (No. 1), 108 atoms in the conventional cell
Cell: a = 8.880 Å, b = 8.975 Å, c = 23.071 Å, α = 92.28 °, β = 91.28 °, γ = 118.38 °
Na: neighbours 5 to 7 O at 2.20–2.94 Å
La: neighbours 6 to 7 O at 2.20–3.20 Å
Ta: neighbours 5 to 6 O at 1.84–2.24 Å
Si: neighbours 4 O at 1.56–1.74 Å
S: neighbours 4 O at 1.42–1.54 Å
O: neighbours 0 to 1 Si at 1.56–1.74 Å, 0 to 2 La at 2.20–3.20 Å, 0 to 1 S at 1.42–1.54 Å, 0 to 2 Na at 2.20–2.94 Å, 0 to 1 Ta at 1.84–2.24 Å
Volume 538.2 Å³ per formula unit, formation energy -8987 kJ/mol

### Na2La3TaSi2S4O24
Space group P1 (No. 1), 108 atoms in the conventional cell
Cell: a = 8.552 Å, b = 8.643 Å, c = 24.314 Å, α = 90.23 °, β = 90.10 °, γ = 119.06 °
Na: neighbours 4 to 8 O at 2.23–2.99 Å
La: neighbours 7 to 9 O at 2.22–3.39 Å
Ta: neighbours 6 O at 1.80–2.19 Å
Si: neighbours 4 O at 1.56–1.74 Å
S: neighbours 4 O at 1.44–1.53 Å
O: neighbours 0 to 1 S at 1.44–1.53 Å, 0 to 2 La at 2.22–3.39 Å, 0 to 1 Si at 1.56–1.74 Å, 0 to 1 Na at 2.23–2.99 Å, 0 to 1 Ta at 1.80–2.19 Å
Volume 523.7 Å³ per formula unit, formation energy -8929 kJ/mol

### Na14La4Ti4Si9S3O48
Space group P1 (No. 1), 246 atoms in the conventional cell
Cell: a = 9.146 Å, b = 15.710 Å, c = 21.711 Å, α = 88.72 °, β = 89.89 °, γ = 89.95 °
Na: neighbours 5 to 9 O at 2.14–3.05 Å
La: neighbours 7 to 9 O at 2.26–3.36 Å
Ti: neighbours 5 to 6 O at 1.77–2.41 Å
Si: neighbours 4 O at 1.58–1.72 Å
S: neighbours 4 O at 1.44–1.51 Å
O: neighbours 0 to 1 Si at 1.58–1.72 Å, 0 to 4 Na at 2.14–3.05 Å, 0 to 2 La at 2.26–3.36 Å, 0 to 1 S at 1.44–1.51 Å, 0 to 1 Ti at 1.77–2.41 Å
Volume 1039.6 Å³ per formula unit, formation energy -22172 kJ/mol

### Na2La4Ti4Si3S9O48
Space group P1 (No. 1), 210 atoms in the conventional cell
Cell: a = 8.639 Å, b = 14.873 Å, c = 23.462 Å, α = 89.82 °, β = 89.42 °, γ = 89.54 °
Na: neighbours 5 to 7 O at 2.26–3.03 Å
La: neighbours 6 to 9 O at 2.15–3.39 Å, 0 to 1 Si at 2.95 Å
Ti: neighbours 5 to 6 O at 1.71–2.33 Å
Si: neighbours 4 O at 1.57–1.72 Å, 0 to 1 La at 2.95 Å
S: neighbours 4 O at 1.44–1.51 Å
O: neighbours 0 to 1 Si at 1.57–1.72 Å, 0 to 1 Na at 2.26–3.03 Å, 0 to 2 La at 2.15–3.39 Å, 0 to 1 Ti at 1.71–2.33 Å, 0 to 1 S at 1.44–1.51 Å
Volume 1004.7 Å³ per formula unit, formation energy -16379 kJ/mol

---

## Relaxed crystal structure

Na4La2Ti2Si3S3O24
Space group P1 (No. 1), 114 atoms in the conventional cell
Cell: a = 8.830 Å, b = 9.135 Å, c = 22.421 Å, α = 89.42 °, β = 89.26 °, γ = 61.47 °
Na: neighbours 5 to 8 O at 2.16–3.05 Å
La: neighbours 7 to 8 O at 2.20–3.01 Å
Ti: neighbours 4 to 6 O at 1.75–2.30 Å
Si: neighbours 4 O at 1.57–1.74 Å
S: neighbours 4 O at 1.44–1.53 Å
O: neighbours 0 to 1 Si at 1.57–1.74 Å, 0 to 3 Na at 2.16–3.05 Å, 0 to 2 La at 2.20–3.01 Å, 0 to 1 S at 1.44–1.53 Å, 0 to 1 Ti at 1.75–2.30 Å
Volume 529.6 Å³ per formula unit, formation energy -9602 kJ/mol